Relaxed crystal structures (computed, from a machine-learned potential, ±0.05 eV per atom)

HgGe3
Space group P1 (No. 1), 4 atoms in the conventional cell
Cell: a = 3.833 Å, b = 4.603 Å, c = 5.465 Å, α = 106.43 °, β = 91.37 °, γ = 110.50 °
Hg ×1 at 0.8681 0.9261 0.9019; neighbours 6 Ge at 2.58–3.10 Å
Ge ×1 at 0.4374 0.1305 0.5889; neighbours 4 Ge at 2.64–2.87 Å, 2 Hg at 2.87–2.90 Å
Ge ×1 at 0.1087 0.4896 0.4173; neighbours 5 Ge at 2.58–2.87 Å, 1 Hg at 3.10 Å
Ge ×1 at 0.5858 0.4538 0.0919; neighbours 3 Ge at 2.58–2.67 Å, 3 Hg at 2.58–2.94 Å
Volume 85.8 Å³ per formula unit, formation energy 1.34 eV per formula unit

---

Hg2GeO2
Space group P1 (No. 1), 20 atoms in the conventional cell
Cell: a = 5.463 Å, b = 5.755 Å, c = 12.918 Å, α = 102.33 °, β = 101.80 °, γ = 90.83 °
Hg ×1 at 0.6596 0.2876 0.3717; neighbours 1 Hg at 3.03 Å
Hg ×1 at 0.6244 0.1432 0.0995; neighbours 2 O at 2.12–2.48 Å
Hg ×1 at 0.7131 0.3888 0.6156; neighbours 2 Hg at 2.57–3.03 Å
Hg ×1 at 0.7581 0.7970 0.3960; neighbours 2 O at 2.10–2.50 Å
Hg ×1 at 0.3371 0.6525 0.5961; neighbours 3 O at 2.21–2.60 Å, 1 Hg at 2.57 Å
Hg ×1 at 0.5171 0.6542 0.1158
Hg ×1 at 0.1099 0.8029 0.9155; neighbours 3 O at 2.25–2.61 Å, 1 Hg at 2.57 Å
Hg ×1 at 0.7206 0.5274 0.8947; neighbours 1 Hg at 2.57 Å, 1 O at 2.74 Å
Ge ×1 at 0.0715 0.2053 0.1730; neighbours 3 O at 1.75–1.79 Å
Ge ×1 at 0.1431 0.7812 0.3270; neighbours 3 O at 1.75–1.79 Å
Ge ×1 at 0.4087 0.1789 0.8374; neighbours 3 O at 1.76–1.84 Å, 1 Ge at 2.68 Å
Ge ×1 at 0.0289 0.0973 0.6630; neighbours 3 O at 1.76–1.84 Å, 1 Ge at 2.68 Å
O ×1 at 0.2293 0.1572 0.0663; neighbours 1 Ge at 1.75 Å, 2 Hg at 2.12–2.47 Å
O ×1 at 0.1966 0.0010 0.2536; neighbours 2 Ge at 1.79 Å
O ×1 at 0.4863 0.9464 0.9051; neighbours 1 Ge at 1.76 Å, 3 Hg at 2.25–2.74 Å
O ×1 at 0.1890 0.4980 0.2460; neighbours 2 Ge at 1.78 Å
O ×1 at 0.0656 0.1457 0.8108; neighbours 2 Ge at 1.84 Å, 1 Hg at 2.61 Å
O ×1 at 0.4036 0.8311 0.4353; neighbours 1 Ge at 1.75 Å, 2 Hg at 2.10–2.59 Å
O ×1 at 0.3734 0.1030 0.6895; neighbours 2 Ge at 1.83 Å, 1 Hg at 2.60 Å
O ×1 at 0.9643 0.8013 0.5880; neighbours 1 Ge at 1.76 Å, 2 Hg at 2.21–2.50 Å
Volume 96.9 Å³ per formula unit, formation energy -4.16 eV per formula unit